Relaxed crystal structure (calculated, ±1.5 kcal/mol per atom)

PuIn
Space group P4/mmm (No. 123), 2 atoms in the conventional cell
Cell: a = 3.241 Å, c = 4.777 Å
Pu ×1; neighbours 8 Pu at 3.24–4.58 Å, 8 In at 3.31 Å
In ×1; neighbours 4 In at 3.24 Å, 8 Pu at 3.31 Å
Volume 50.2 Å³ per formula unit, formation energy -20 kcal/mol